# Crystal structures of MnH6O3F3 (calculated, machine-learned potential, ±2 kcal/mol)

1) P2_1/c, 125.2 Å³ per formula unit, relative energy 0.0 kcal/mol
   Mn: 2 to 4 F at 1.81–1.87 Å, 2 to 4 O at 1.99–2.14 Å
   H: 1 O at 0.97 Å
   O: 2 H at 0.97 Å, 1 Mn at 1.99–2.14 Å
   F: 1 Mn at 1.81–1.87 Å

2) P2_1/c, 123.3 Å³ per formula unit, relative energy 0.3 kcal/mol
   Mn: 2 to 4 F at 1.81–1.85 Å, 2 to 4 O at 2.01–2.17 Å
   H: 1 O at 0.97 Å
   O: 2 H at 0.97 Å, 1 Mn at 2.01–2.17 Å
   F: 1 Mn at 1.81–1.85 Å